Crystal structures (computed, machine-learned potential, ±1.2 kcal/mol per atom)

### Tb2WO6
Space group P2_12_12_1 (No. 19), 36 atoms in the conventional cell
Cell: a = 5.232 Å, b = 9.052 Å, c = 9.923 Å
Tb ×4 at 0.0233 0.3968 0.0344; neighbours 9 O at 2.24–3.22 Å
Tb ×4 at 0.0331 0.2803 0.6281; neighbours 7 O at 2.29–2.39 Å
W ×4 at 0.0415 0.0050 0.1528; neighbours 6 O at 1.84–2.01 Å
O ×4 at 0.0746 0.6546 0.4728; neighbours 1 W at 1.94 Å, 3 Tb at 2.24–3.22 Å
O ×4 at 0.1738 0.5490 0.2059; neighbours 1 W at 1.84 Å, 2 Tb at 2.31–2.33 Å
O ×4 at 0.1830 0.8622 0.6802; neighbours 1 W at 1.90 Å, 3 Tb at 2.33–3.15 Å
O ×4 at 0.1912 0.8603 0.2631; neighbours 1 W at 1.88 Å, 2 Tb at 2.32–2.34 Å
O ×4 at 0.2285 0.3887 0.4337; neighbours 1 W at 1.96 Å, 3 Tb at 2.29–2.54 Å
O ×4 at 0.2485 0.0908 0.5070; neighbours 1 W at 2.01 Å, 3 Tb at 2.30–2.38 Å
Volume 117.5 Å³ per formula unit, formation energy −678 kcal/mol

---

### MgCo6O8F4
Space group P-1 (No. 2), 19 atoms in the conventional cell
Cell: a = 4.784 Å, b = 4.792 Å, c = 8.544 Å, α = 90.41 °, β = 90.83 °, γ = 98.83 °
Mg ×1 at 0.5000 0.0000 0.0000; neighbours 4 O at 1.92–2.03 Å, 2 F at 1.98 Å
Co ×2 at 0.5110 0.4913 0.6722; neighbours 3 O at 1.91–1.93 Å, 3 F at 1.98–2.10 Å
Co ×1 at 0.5000 0.5000 0.0000; neighbours 4 O at 1.86–1.92 Å, 2 F at 2.07 Å
Co ×2 at 0.9727 0.0358 0.8262; neighbours 5 O at 1.83–2.11 Å, 1 F at 2.37 Å
Co ×1 at 0.0000 0.0000 0.5000; neighbours 4 O at 1.86 Å, 2 F at 2.27 Å
O ×2 at 0.3395 0.6992 0.1544; neighbours 3 Co at 1.86–2.11 Å, 1 Mg at 2.03 Å
O ×2 at 0.1825 0.2025 0.0029; neighbours 3 Co at 1.90–1.94 Å, 1 Mg at 1.92 Å
O ×2 at 0.1768 0.2177 0.6646; neighbours 3 Co at 1.85–1.91 Å
O ×2 at 0.1911 0.1891 0.3344; neighbours 3 Co at 1.83–1.93 Å
F ×2 at 0.3242 0.7359 0.8340; neighbours 1 Mg at 1.98 Å, 3 Co at 2.07–2.37 Å
F ×2 at 0.3206 0.6958 0.5029; neighbours 3 Co at 1.98–2.27 Å
Volume 193.5 Å³ per formula unit, formation energy −660 kcal/mol

---

### Sm3Rh2Si2
Space group Pbcm (No. 57), 28 atoms in the conventional cell
Cell: a = 5.593 Å, b = 7.814 Å, c = 13.133 Å
Sm ×4 at 0.1369 0.2476 0.2500; neighbours 5 Si at 2.96–3.28 Å, 4 Rh at 3.06–3.09 Å, 8 Sm at 3.58–4.20 Å
Sm ×8 at 0.6399 0.3925 0.1016; neighbours 4 Rh at 2.88–3.10 Å, 5 Si at 3.00–3.37 Å, 8 Sm at 3.48–4.21 Å
Si ×4 at 0.6482 0.1009 0.2500; neighbours 2 Rh at 2.50 Å, 7 Sm at 2.96–3.08 Å
Si ×4 at 0.1237 0.2500 0.0000; neighbours 4 Rh at 2.49–2.52 Å, 8 Sm at 3.22–3.37 Å
Rh ×8 at 0.8682 0.0312 0.0899; neighbours 3 Si at 2.49–2.52 Å, 1 Rh at 2.83 Å, 6 Sm at 2.88–3.10 Å
Volume 143.5 Å³ per formula unit, formation energy −151 kcal/mol


Crystal structure (±3 kJ/mol per atom)

MgPt3O4
Space group Pm-3n (No. 223), 16 atoms in the conventional cell
Cell: a = 5.711 Å
Mg ×2 at 0.5000 0.5000 0.5000
Pt ×6 at 0.7500 0.5000 0.0000
O ×8 at 0.7500 0.7500 0.7500
Volume 93.1 Å³ per formula unit, formation energy -683 kJ/mol